Polymorphs of FeZr3F6 (calculated, machine-learned potential, ±7 meV/atom)

a) P1, 151.0 Å³ per formula unit, energy above the lowest 0 meV/atom; a = 5.292 Å, b = 5.383 Å, c = 5.479 Å, α = 100.0 °, β = 99.8 °, γ = 92.4 °
   Zr: 4 F at 2.08–2.18 Å
   Fe: 1 F at 2.34 Å
   F: 2 Zr at 2.08–2.18 Å, 0 to 1 Fe at 2.34 Å
b) P1, 142.3 Å³ per formula unit, energy above the lowest 329 meV/atom; a = 5.131 Å, b = 5.134 Å, c = 5.847 Å, α = 78.3 °, β = 84.3 °, γ = 70.8 °
   Zr: 4 to 5 F at 2.17–2.43 Å
   Fe: 5 F at 1.99–2.24 Å
   F: 0 to 1 Fe at 1.99–2.24 Å, 2 to 3 Zr at 2.17–2.43 Å
c) Cm, 157.4 Å³ per formula unit, energy above the lowest 165 meV/atom; a = 17.445 Å, b = 3.284 Å, c = 5.538 Å, β = 97.3 °
   Zr: 2 to 6 F at 2.05–2.29 Å
   Fe: 6 F at 1.94–2.18 Å
   F: 1 to 3 Zr at 2.05–2.29 Å, 0 to 2 Fe at 1.94–2.18 Å

---

Polymorphs of FeZrF6

A) Fm-3m, 133.3 Å³ per formula unit, relative energy 2 meV/atom; a = 8.108 Å
   Zr (0.500, 0.500, 0.500): 6 F at 2.00 Å
   Fe (0.500, 0.000, 0.500): 6 F at 2.05 Å
   F (0.500, 0.500, 0.747): 1 Zr at 2.00 Å, 1 Fe at 2.05 Å

B) R-3, 122.0 Å³ per formula unit, relative energy 0 meV/atom; a = 5.464 Å, c = 14.159 Å
   Zr (0.333, 0.667, 0.167): 6 F at 2.00 Å
   Fe (0.000, 0.000, 0.000): 6 F at 2.05 Å
   F (0.003, 0.591, 0.249): 1 Zr at 2.00 Å, 1 Fe at 2.05 Å